Crystal structure (computed, from a machine-learned potential, ±0.03 eV per atom)

### BaLa4Ti4O15
Space group P3c1 (No. 158), 48 atoms in the conventional cell
Cell: a = 5.552 Å, c = 22.423 Å
Ba ×2 at 0.3333 0.6667 0.4600
La ×2 at 0.3333 0.6667 0.1432
La ×2 at 0.0000 0.0000 0.8572
La ×2 at 0.6667 0.3333 0.2505
La ×2 at 0.0000 0.0000 0.5316
Ti ×2 at 0.6667 0.3333 0.0932
Ti ×2 at 0.6667 0.3333 0.9082
Ti ×2 at 0.3333 0.6667 0.3017
Ti ×2 at 0.0000 0.0000 0.6978
O ×6 at 0.2217 0.3328 0.2499
O ×6 at 0.3266 0.1398 0.9438
O ×6 at 0.0008 0.5753 0.0586
O ×6 at 0.8904 0.2270 0.1551
O ×6 at 0.4532 0.4498 0.8448
Volume 299.3 Å³ per formula unit, formation energy -86.68 eV per formula unit